# Relaxed crystal structures (calculated, ±1.2 kcal/mol per atom)

### LiFeN
Space group Pnma (No. 62), 12 atoms in the conventional cell
Cell: a = 9.393 Å, b = 2.870 Å, c = 4.351 Å
Li ×4 at 0.9997 0.7500 0.2674; neighbours 3 N at 2.03 Å
Fe ×4 at 0.2591 0.2500 0.0464; neighbours 3 N at 1.82–1.85 Å, 4 Fe at 2.61 Å
N ×4 at 0.6430 0.2500 0.1176; neighbours 3 Fe at 1.82–1.85 Å, 3 Li at 2.03 Å
Volume 29.3 Å³ per formula unit, formation energy −18 kcal/mol

### Li4FeN2
Space group Immm (No. 71), 14 atoms in the conventional cell
Cell: a = 3.419 Å, b = 5.007 Å, c = 10.493 Å
Li ×8 at 0.5000 0.7716 0.8199; neighbours 3 N at 2.04 Å
Fe ×2 at 0.0000 0.0000 0.0000; neighbours 2 N at 1.83 Å
N ×4 at 0.0000 0.0000 0.8254; neighbours 1 Fe at 1.83 Å, 6 Li at 2.04 Å
Volume 89.8 Å³ per formula unit, formation energy −48 kcal/mol

### Na4Li3Fe2O8
Space group Pc (No. 7), 34 atoms in the conventional cell
Cell: a = 6.305 Å, b = 7.960 Å, c = 9.997 Å, β = 125.80 °
Na ×2 at 0.2468 0.2412 0.9921; neighbours 6 O at 2.26–2.46 Å
Na ×2 at 0.7215 0.2363 0.9848; neighbours 6 O at 2.38–2.51 Å
Na ×2 at 0.7566 0.9522 0.7680; neighbours 5 O at 2.34–2.97 Å
Na ×2 at 0.2794 0.5263 0.7433; neighbours 7 O at 2.39–2.94 Å
Li ×2 at 0.4378 0.8792 0.9360; neighbours 3 O at 1.85–1.95 Å
Li ×2 at 0.9013 0.2713 0.6413; neighbours 4 O at 1.89–1.96 Å
Li ×2 at 0.5539 0.4564 0.5790; neighbours 4 O at 1.82–1.95 Å
Fe ×2 at 0.8702 0.5368 0.8686; neighbours 4 O at 1.70–1.75 Å
Fe ×2 at 0.1538 0.0347 0.6454; neighbours 4 O at 1.74–1.84 Å
O ×2 at 0.1991 0.5368 0.9623; neighbours 1 Fe at 1.70 Å, 1 Li at 1.82 Å, 3 Na at 2.37–2.60 Å
O ×2 at 0.7376 0.5492 0.9809; neighbours 1 Fe at 1.75 Å, 2 Li at 1.91–1.93 Å, 3 Na at 2.45–2.90 Å
O ×2 at 0.2622 0.2198 0.7697; neighbours 1 Fe at 1.79 Å, 1 Li at 1.89 Å, 3 Na at 2.29–2.46 Å
O ×2 at 0.7975 0.3363 0.7843; neighbours 1 Fe at 1.74 Å, 2 Li at 1.95 Å, 2 Na at 2.45 Å
O ×2 at 0.1902 0.8205 0.7033; neighbours 1 Fe at 1.77 Å, 1 Li at 1.95 Å, 3 Na at 2.39–2.48 Å
O ×2 at 0.6715 0.6660 0.7042; neighbours 1 Fe at 1.71 Å, 1 Li at 1.95 Å, 4 Na at 2.34–2.94 Å
O ×2 at 0.3165 0.0353 0.5520; neighbours 1 Fe at 1.74 Å, 1 Li at 1.85 Å, 3 Na at 2.26–2.97 Å
O ×2 at 0.7993 0.0572 0.5369; neighbours 1 Fe at 1.84 Å, 2 Li at 1.90–1.94 Å, 3 Na at 2.38–2.62 Å
Volume 203.5 Å³ per formula unit, formation energy −640 kcal/mol

### Na2LiFeO4
Space group P2_1/c (No. 14), 32 atoms in the conventional cell
Cell: a = 6.200 Å, b = 8.458 Å, c = 8.563 Å, β = 123.20 °
Na ×4 at 0.7554 0.9949 0.0233; neighbours 6 O at 2.33–2.41 Å
Na ×4 at 0.7013 0.2560 0.7753; neighbours 6 O at 2.37–2.55 Å
Li ×4 at 0.1831 0.0892 0.6124; neighbours 4 O at 1.95–2.01 Å
Fe ×4 at 0.2606 0.1297 0.3122; neighbours 4 O at 1.71–1.75 Å
O ×4 at 0.0206 0.0537 0.3400; neighbours 1 Fe at 1.75 Å, 2 Li at 1.95–1.99 Å, 2 Na at 2.33–2.37 Å
O ×4 at 0.4728 0.0058 0.3039; neighbours 1 Fe at 1.71 Å, 1 Li at 2.01 Å, 3 Na at 2.35–2.55 Å
O ×4 at 0.4536 0.2105 0.9300; neighbours 1 Fe at 1.72 Å, 4 Na at 2.33–2.55 Å
O ×4 at 0.0688 0.1901 0.0853; neighbours 1 Fe at 1.71 Å, 1 Li at 1.97 Å, 3 Na at 2.37–2.43 Å
Volume 93.9 Å³ per formula unit, formation energy −291 kcal/mol